# Crystal structures (computed, machine-learned potential, ±0.7 kcal/mol per atom)

### LiTeO3
Space group P1 (No. 1), 20 atoms in the conventional cell
Cell: a = 5.065 Å, b = 5.205 Å, c = 9.159 Å, α = 93.28 °, β = 91.27 °, γ = 90.30 °
Li ×1; neighbours 4 O at 2.00–2.10 Å
Li ×1; neighbours 4 O at 1.90–2.13 Å
Li ×1; neighbours 4 O at 1.89–2.38 Å
Li ×1; neighbours 4 O at 1.99–2.14 Å
Te ×1; neighbours 5 O at 1.98–2.14 Å
Te ×1; neighbours 6 O at 1.85–1.99 Å
Te ×1; neighbours 6 O at 1.86–2.00 Å
Te ×1; neighbours 5 O at 2.00–2.32 Å
O ×1; neighbours 2 Te at 1.91–2.12 Å, 1 Li at 2.14 Å
O ×1; neighbours 2 Te at 1.90–2.18 Å, 1 Li at 2.00 Å
O ×1; neighbours 2 Te at 1.98–2.00 Å, 1 Li at 2.00 Å
O ×1; neighbours 1 Li at 1.95 Å, 2 Te at 1.97–2.01 Å
O ×1; neighbours 2 Te at 1.94–2.09 Å, 1 Li at 2.02 Å
O ×1; neighbours 2 Te at 1.86–2.32 Å, 1 Li at 2.10 Å
O ×1; neighbours 1 Te at 1.88 Å, 2 Li at 1.94–2.07 Å
O ×1; neighbours 2 Li at 1.99–2.13 Å, 2 Te at 1.99–2.05 Å
O ×1; neighbours 1 Li at 1.89 Å, 2 Te at 1.98–2.02 Å
O ×1; neighbours 1 Li at 1.90 Å, 2 Te at 1.93–2.14 Å
O ×1; neighbours 2 Te at 1.99 Å, 2 Li at 2.08–2.38 Å
O ×1; neighbours 1 Te at 1.85 Å, 2 Li at 1.92–2.04 Å
Volume 60.2 Å³ per formula unit, formation energy -172 kcal/mol

---

### Li2TeO3
Space group C2/c (No. 15), 48 atoms in the conventional cell
Cell: a = 5.044 Å, b = 9.470 Å, c = 13.519 Å, β = 95.74 °
Li ×8; neighbours 4 O at 1.92–1.98 Å
Li ×8; neighbours 4 O at 1.92–1.98 Å
Te ×8; neighbours 3 O at 1.85 Å
O ×8; neighbours 1 Te at 1.85 Å, 2 Li at 1.92 Å
O ×8; neighbours 1 Te at 1.85 Å, 3 Li at 1.93–1.98 Å
O ×8; neighbours 1 Te at 1.86 Å, 3 Li at 1.92–1.98 Å
Volume 80.3 Å³ per formula unit, formation energy -256 kcal/mol

---

### Li6TeO6
Space group R-3 (No. 148), 39 atoms in the conventional cell
Cell: a = 5.704 Å, c = 13.426 Å
Li ×18; neighbours 4 O at 1.89–2.08 Å
Te ×3; neighbours 6 O at 1.92 Å
O ×18; neighbours 4 Li at 1.89–2.08 Å, 1 Te at 1.92 Å
Volume 126.1 Å³ per formula unit, formation energy -594 kcal/mol
Same arrangement of atoms: Li6WO6

---

### Li2TeO3
Space group P-1 (No. 2), 12 atoms in the conventional cell
Cell: a = 5.041 Å, b = 5.361 Å, c = 7.003 Å, α = 74.19 °, β = 84.34 °, γ = 62.08 °
Li ×2; neighbours 4 O at 1.92–2.00 Å
Li ×2; neighbours 4 O at 1.92–1.97 Å
Te ×2; neighbours 3 O at 1.85 Å
O ×2; neighbours 1 Te at 1.85 Å, 2 Li at 1.92 Å
O ×2; neighbours 1 Te at 1.86 Å, 3 Li at 1.92–1.97 Å
O ×2; neighbours 1 Te at 1.86 Å, 3 Li at 1.92–2.00 Å
Volume 80.4 Å³ per formula unit, formation energy -256 kcal/mol